Crystal structure (computed, ±0.7 kcal/mol per atom)

Na4CaZr2TiSi4O16F2
Space group P2/c (No. 13), 60 atoms in the conventional cell
Cell: a = 5.625 Å, b = 7.098 Å, c = 18.406 Å, β = 102.92 °
Na ×2; neighbours 2 F at 2.28 Å, 4 O at 2.35–2.54 Å
Na ×4; neighbours 1 F at 2.18 Å, 7 O at 2.32–2.91 Å
Na ×2; neighbours 2 F at 2.18 Å, 6 O at 2.48–2.68 Å
Ca ×2; neighbours 2 F at 2.22 Å, 4 O at 2.29–2.41 Å
Zr ×4; neighbours 6 O at 2.00–2.26 Å
Ti ×2; neighbours 6 O at 1.92–1.99 Å
Si ×4; neighbours 4 O at 1.61–1.63 Å
Si ×4; neighbours 4 O at 1.60–1.64 Å
O ×4; neighbours 1 Si at 1.61 Å, 1 Zr at 2.10 Å, 2 Na at 2.32–2.56 Å
O ×4; neighbours 1 Ti at 1.95 Å, 1 Zr at 2.00 Å, 1 Ca at 2.41 Å, 1 Na at 2.54 Å
O ×4; neighbours 2 Si at 1.62 Å, 3 Na at 2.68–2.91 Å
O ×4; neighbours 1 Si at 1.60 Å, 1 Zr at 2.04 Å, 1 Na at 2.42 Å
O ×4; neighbours 1 Si at 1.62 Å, 1 Zr at 2.04 Å, 1 Na at 2.49 Å
O ×4; neighbours 1 Si at 1.62 Å, 1 Ti at 1.92 Å, 2 Na at 2.35–2.48 Å
O ×4; neighbours 1 Si at 1.64 Å, 2 Zr at 2.21–2.26 Å, 1 Na at 2.69 Å
O ×4; neighbours 1 Si at 1.62 Å, 1 Ti at 1.99 Å, 1 Ca at 2.29 Å, 1 Na at 2.60 Å
F ×4; neighbours 3 Na at 2.18–2.28 Å, 1 Ca at 2.22 Å
Volume 358.1 Å³ per formula unit, formation energy -2251 kcal/mol